## Relaxed crystal structure (computed, from a machine-learned potential, ±5 kJ/mol per atom)

Lu5Si3
Space group P6_3/mcm (No. 193), 16 atoms in the conventional cell
Cell: a = 8.185 Å, c = 6.117 Å
Lu ×4 at 0.6667 0.3333 0.0000; neighbours 6 Si at 2.94 Å, 8 Lu at 3.06–3.52 Å
Lu ×6 at 0.7586 0.0000 0.7500; neighbours 5 Si at 2.82–3.31 Å, 10 Lu at 3.42–3.64 Å
Si ×6 at 0.3952 0.0000 0.7500; neighbours 9 Lu at 2.82–3.31 Å
Volume 177.5 Å³ per formula unit, formation energy −596 kJ/mol
Same arrangement of atoms: Ho5Sb3, Y5Ir3, Er5Sn3, Ce5Sn3